Crystal structures (calculated, ±0.05 eV/atom)

### LiCuAu2
Space group Fm-3m (No. 225), 16 atoms in the conventional cell
Cell: a = 6.094 Å
Li ×4; neighbours 8 Au at 2.64 Å, 6 Cu at 3.05 Å
Cu ×4; neighbours 8 Au at 2.64 Å, 6 Li at 3.05 Å
Au ×8; neighbours 4 Cu at 2.64 Å, 4 Li at 2.64 Å, 6 Au at 3.05 Å
Volume 56.6 Å³ per formula unit, formation energy -0.260 eV/atom
Same arrangement of atoms: LiAgIn2, Hf2TcZn, Ta2FeOs, Ti2TcAl

---

### Mg3Sm4Co2
Space group P2/m (No. 10), 9 atoms in the conventional cell
Cell: a = 7.545 Å, b = 3.764 Å, c = 8.205 Å, β = 109.74 °
Sm ×2; neighbours 4 Co at 2.90–2.96 Å, 6 Mg at 3.41–3.53 Å, 7 Sm at 3.66–4.92 Å
Sm ×2; neighbours 2 Co at 2.71 Å, 6 Mg at 3.20–3.45 Å, 6 Sm at 3.48–4.03 Å
Mg ×2; neighbours 1 Co at 3.08 Å, 1 Mg at 3.13 Å, 8 Sm at 3.30–3.53 Å
Mg ×1; neighbours 2 Co at 3.05 Å, 8 Sm at 3.20–3.41 Å
Co ×2; neighbours 1 Co at 2.36 Å, 6 Sm at 2.71–2.96 Å, 2 Mg at 3.05–3.08 Å
Volume 219.3 Å³ per formula unit, formation energy -0.128 eV/atom

---

### Ca3CrF6
Space group P1 (No. 1), 10 atoms in the conventional cell
Cell: a = 4.143 Å, b = 6.359 Å, c = 6.848 Å, α = 74.23 °, β = 77.43 °, γ = 83.89 °
Ca ×1; neighbours 6 F at 2.20–2.35 Å
Ca ×1; neighbours 5 F at 2.18–2.40 Å
Ca ×1; neighbours 7 F at 2.26–2.54 Å
Cr ×1; neighbours 2 F at 1.97 Å
F ×1; neighbours 3 Ca at 2.18–2.27 Å
F ×1; neighbours 1 Cr at 1.98 Å, 3 Ca at 2.35–2.54 Å
F ×1; neighbours 3 Ca at 2.20–2.26 Å
F ×1; neighbours 4 Ca at 2.29–2.52 Å
F ×1; neighbours 3 Ca at 2.26–2.35 Å
F ×1; neighbours 1 Cr at 1.97 Å, 2 Ca at 2.31–2.40 Å
Volume 169.2 Å³ per formula unit, formation energy -3.333 eV/atom

---

### CePt2Al3
Space group P6/mmm (No. 191), 6 atoms in the conventional cell
Cell: a = 5.443 Å, c = 4.171 Å
Ce ×1; neighbours 6 Pt at 3.14 Å, 12 Al at 3.43 Å, 2 Ce at 4.17 Å
Al ×3; neighbours 4 Pt at 2.61 Å, 4 Al at 2.72 Å, 4 Ce at 3.43 Å
Pt ×2; neighbours 6 Al at 2.61 Å, 3 Pt at 3.14 Å, 3 Ce at 3.14 Å
Volume 107.0 Å³ per formula unit, formation energy -1.013 eV/atom
Same arrangement of atoms: YbCu3Ga2, UNi2Al3, EuPd2Cu3, NpPd2Al3

---

### TlSbSe2
Space group Pmmm (No. 47), 4 atoms in the conventional cell
Cell: a = 4.130 Å, b = 4.171 Å, c = 5.889 Å
Tl ×1; neighbours 4 Se at 2.94 Å
Sb ×1; neighbours 4 Se at 2.94 Å
Se ×1; neighbours 4 Tl at 2.94 Å
Se ×1; neighbours 4 Sb at 2.94 Å
Volume 101.5 Å³ per formula unit, formation energy -0.027 eV/atom

---

### Ho2Fe13Ga4C2
Space group P1 (No. 1), 21 atoms in the conventional cell
Cell: a = 6.495 Å, b = 6.539 Å, c = 6.627 Å, α = 83.32 °, β = 82.56 °, γ = 82.23 °
Ho ×1; neighbours 2 C at 2.44–2.49 Å, 12 Fe at 3.10–3.37 Å, 7 Ga at 3.12–3.51 Å, 1 Ho at 4.15 Å
Ho ×1; neighbours 2 C at 2.48–2.52 Å, 14 Fe at 3.08–3.52 Å, 5 Ga at 3.16–3.34 Å, 1 Ho at 4.15 Å
Ga ×1; neighbours 1 C at 2.07 Å, 7 Fe at 2.49–2.86 Å, 2 Ga at 2.65–2.68 Å, 3 Ho at 3.16–3.34 Å
Ga ×1; neighbours 8 Fe at 2.45–2.70 Å, 1 Ga at 2.65 Å, 3 Ho at 3.12–3.51 Å
Ga ×1; neighbours 1 C at 2.13 Å, 8 Fe at 2.48–2.81 Å, 1 Ga at 2.68 Å, 3 Ho at 3.19–3.35 Å
Ga ×1; neighbours 1 C at 2.11 Å, 9 Fe at 2.50–2.83 Å, 3 Ho at 3.17–3.30 Å
Fe ×1; neighbours 1 C at 1.86 Å, 7 Fe at 2.42–2.75 Å, 3 Ga at 2.52–2.81 Å, 2 Ho at 3.11 Å
Fe ×1; neighbours 1 C at 1.89 Å, 7 Fe at 2.42–2.77 Å, 3 Ga at 2.61–2.86 Å, 2 Ho at 3.10 Å
Fe ×1; neighbours 8 Fe at 2.44–2.72 Å, 2 Ga at 2.54–2.58 Å, 2 Ho at 3.13 Å
Fe ×1; neighbours 1 C at 1.88 Å, 7 Fe at 2.42–2.77 Å, 3 Ga at 2.70–2.83 Å, 2 Ho at 3.08–3.11 Å
Fe ×1; neighbours 7 Fe at 2.47–2.76 Å, 3 Ga at 2.53–2.64 Å, 2 Ho at 3.10–3.12 Å
Fe ×1; neighbours 1 C at 1.86 Å, 8 Fe at 2.42–2.78 Å, 2 Ga at 2.57–2.65 Å, 2 Ho at 3.10–3.13 Å
Fe ×1; neighbours 10 Fe at 2.39–2.77 Å, 3 Ga at 2.65–2.72 Å, 1 Ho at 3.10 Å
Fe ×1; neighbours 12 Fe at 2.39–2.77 Å, 1 Ga at 2.58 Å, 1 Ho at 3.08 Å
Fe ×1; neighbours 7 Fe at 2.42–2.67 Å, 3 Ga at 2.49–2.52 Å, 2 Ho at 3.30–3.32 Å
Fe ×1; neighbours 8 Fe at 2.43–2.69 Å, 2 Ga at 2.45–2.48 Å, 2 Ho at 3.24–3.37 Å
Fe ×1; neighbours 7 Fe at 2.42–2.72 Å, 3 Ga at 2.50–2.53 Å, 2 Ho at 3.30 Å
Fe ×1; neighbours 7 Fe at 2.42–2.66 Å, 2 Ga at 2.53 Å, 3 Ho at 3.11–3.52 Å
Fe ×1; neighbours 1 C at 1.88 Å, 7 Fe at 2.42–2.78 Å, 2 Ga at 2.54–2.57 Å, 3 Ho at 3.14–3.39 Å
C ×1; neighbours 3 Fe at 1.86–1.88 Å, 1 Ga at 2.13 Å, 2 Ho at 2.49–2.52 Å
C ×1; neighbours 2 Fe at 1.88 Å, 2 Ga at 2.07–2.11 Å, 2 Ho at 2.44–2.48 Å
Volume 275.1 Å³ per formula unit, formation energy -0.081 eV/atom